Relaxed crystal structure (computed, from a machine-learned potential, ±5 kJ/mol per atom)

ZnInGeAs3
Space group Cm (No. 8), 12 atoms in the conventional cell
Cell: a = 13.518 Å, b = 4.074 Å, c = 5.793 Å, β = 115.28 °
Zn ×2 at 0.5019 0.5000 0.0148; neighbours 4 As at 2.42–2.48 Å
In ×2 at 0.8340 0.5000 0.3322; neighbours 4 As at 2.60–2.63 Å
Ge ×2 at 0.6643 0.0000 0.6519; neighbours 4 As at 2.40–2.50 Å
As ×2 at 0.5079 0.0000 0.2459; neighbours 1 Ge at 2.40 Å, 2 Zn at 2.42 Å, 1 In at 2.60 Å
As ×2 at 0.8343 0.0000 0.6102; neighbours 1 Ge at 2.41 Å, 1 Zn at 2.47 Å, 2 In at 2.60 Å
As ×2 at 0.6577 0.5000 0.8950; neighbours 1 Zn at 2.48 Å, 2 Ge at 2.50 Å, 1 In at 2.63 Å
Volume 144.2 Å³ per formula unit, formation energy −136 kJ/mol